# Polymorphs of SmY3 (computed, machine-learned potential, ±0.6 kcal/mol)

1) I4/mmm, 130.2 Å³ per formula unit, energy above the lowest 2.8 kcal/mol; a = 5.074 Å, c = 10.115 Å
   Sm (0.500, 0.500, 0.500): 12 Y at 3.58 Å
   Y (0.000, 0.500, 0.250): 4 Sm at 3.58 Å, 8 Y at 3.58 Å
   Y (0.500, 0.500, 0.000): 8 Y at 3.58 Å, 4 Sm at 3.59 Å

2) Pm-3m, 130.3 Å³ per formula unit, energy above the lowest 3.1 kcal/mol; a = 5.070 Å
   Sm (0.500, 0.500, 0.500): 12 Y at 3.58 Å
   Y (0.500, 0.000, 0.000): 4 Sm at 3.58 Å, 8 Y at 3.58 Å

3) P6_3/mmc, 131.8 Å³ per formula unit, energy above the lowest 0.0 kcal/mol; a = 7.286 Å, c = 5.734 Å
   Sm (0.333, 0.667, 0.750): 12 Y at 3.56–3.64 Å
   Y (0.166, 0.332, 0.250): 8 Y at 3.55–3.65 Å, 4 Sm at 3.56–3.64 Å

---

# Polymorphs of Sm3Zn

A) P6_3/mmc, 106.3 Å³ per formula unit, relative energy 0.0 kcal/mol
   Sm: 14 Sm at 3.23–4.90 Å, 4 Zn at 3.24–3.40 Å
   Zn: 12 Sm at 3.24–3.40 Å
B) I4/mmm, 106.4 Å³ per formula unit, relative energy 3.9 kcal/mol
   Sm: 14 Sm at 3.30–4.88 Å, 4 Zn at 3.38 Å
   Sm: 4 Zn at 3.30 Å, 12 Sm at 3.38–4.67 Å
   Zn: 12 Sm at 3.30–3.38 Å

---

# ESmZn2, E = Ce, Pr, Eu, Gd, Er, Yb and Lu, space group Fm-3m (No. 225) (±5 kJ/mol per atom)

compound,a (Å),E–Zn distance (Å),formation energy from the elements (kJ/mol)
CeSmZn2,7.292,3.16,-123
PrSmZn2,7.262,3.14,-133
EuSmZn2,7.362,3.19,-100
GdSmZn2,7.180,3.11,-135
ErSmZn2,7.113,3.08,-138
YbSmZn2,7.207,3.12,-118
LuSmZn2,7.085,3.07,-131